Crystal structures (calculated, from a machine-learned potential, ±0.03 eV/atom)

### Mn3Cr3Ti2O16
Space group Cm (No. 8), 48 atoms in the conventional cell
Cell: a = 9.872 Å, b = 5.676 Å, c = 8.876 Å, β = 90.05 °
Ti ×2 at 0.6790 0.0000 0.4871; neighbours 6 O at 1.87–2.05 Å, 1 Mn at 2.86 Å
Ti ×2 at 0.8280 0.5000 0.9860; neighbours 6 O at 1.91–2.03 Å
Mn ×2 at 0.8298 0.0000 0.2126; neighbours 6 O at 1.88–1.95 Å, 1 Ti at 2.86 Å
Mn ×4 at 0.9194 0.2537 0.7142; neighbours 6 O at 1.88–1.94 Å, 1 Mn at 2.80 Å
Cr ×4 at 0.5785 0.7525 0.2096; neighbours 6 O at 1.84–1.97 Å
Cr ×2 at 0.6670 0.5000 0.7044; neighbours 6 O at 1.84–1.95 Å
O ×4 at 0.5884 0.7479 0.6036; neighbours 1 Cr at 1.84 Å, 1 Mn at 1.94 Å, 1 Ti at 1.98 Å
O ×2 at 0.5232 0.0000 0.3350; neighbours 2 Cr at 1.87 Å, 1 Ti at 2.05 Å
O ×2 at 0.6693 0.0000 0.0992; neighbours 1 Mn at 1.88 Å, 2 Cr at 1.93 Å
O ×2 at 0.9947 0.0000 0.3185; neighbours 1 Mn at 1.88 Å, 2 Cr at 1.92 Å
O ×2 at 0.5003 0.5000 0.8185; neighbours 2 Mn at 1.89 Å, 1 Cr at 1.93 Å
O ×4 at 0.7415 0.7790 0.3358; neighbours 1 Mn at 1.88 Å, 1 Ti at 1.94 Å, 1 Cr at 1.97 Å
O ×2 at 0.6687 0.5000 0.1072; neighbours 1 Ti at 1.91 Å, 2 Cr at 1.92 Å
O ×2 at 0.8381 0.0000 0.6011; neighbours 1 Ti at 1.87 Å, 2 Mn at 1.93 Å
O ×4 at 0.7634 0.2795 0.8351; neighbours 1 Mn at 1.88 Å, 1 Ti at 1.94 Å, 1 Cr at 1.95 Å
O ×2 at 0.8414 0.5000 0.6010; neighbours 2 Mn at 1.89 Å, 1 Cr at 1.95 Å
O ×4 at 0.9195 0.2509 0.1013; neighbours 1 Cr at 1.84 Å, 1 Mn at 1.95 Å, 1 Ti at 1.96 Å
O ×2 at 0.9839 0.5000 0.8366; neighbours 2 Mn at 1.88 Å, 1 Ti at 2.03 Å
Volume 248.7 Å³ per formula unit, formation energy -2.169 eV/atom

### MnCrV4O12
Space group P1 (No. 1), 18 atoms in the conventional cell
Cell: a = 5.745 Å, b = 6.660 Å, c = 6.748 Å, α = 83.75 °, β = 75.18 °, γ = 74.40 °
Mn ×1 at 0.5120 0.0917 0.9043; neighbours 6 O at 2.04–2.33 Å
V ×1 at 0.0042 0.8051 0.5950; neighbours 4 O at 1.70–1.85 Å
V ×1 at 0.4962 0.6183 0.7885; neighbours 4 O at 1.67–1.75 Å
V ×1 at 0.9856 0.3993 0.1996; neighbours 4 O at 1.66–1.76 Å
V ×1 at 0.4995 0.2139 0.3746; neighbours 4 O at 1.63–1.77 Å
Cr ×1 at 0.0069 0.9240 0.0722; neighbours 6 O at 1.96–2.03 Å
O ×1 at 0.9096 0.9655 0.8075; neighbours 1 V at 1.77 Å, 1 Cr at 1.97 Å, 1 Mn at 2.16 Å
O ×1 at 0.0503 0.9115 0.3524; neighbours 1 V at 1.70 Å, 1 Cr at 1.96 Å
O ×1 at 0.3638 0.8267 0.9518; neighbours 1 V at 1.75 Å, 1 Cr at 1.96 Å, 1 Mn at 2.12 Å
O ×1 at 0.7888 0.6357 0.6503; neighbours 2 V at 1.73–1.83 Å
O ×1 at 0.9729 0.6363 0.0905; neighbours 1 V at 1.66 Å, 1 Cr at 1.97 Å
O ×1 at 0.3039 0.6321 0.6268; neighbours 2 V at 1.72–1.85 Å
O ×1 at 0.1909 0.3440 0.3645; neighbours 2 V at 1.76 Å
O ×1 at 0.5126 0.3943 0.9275; neighbours 1 V at 1.67 Å, 1 Mn at 2.04 Å
O ×1 at 0.6874 0.3922 0.3431; neighbours 2 V at 1.75–1.77 Å
O ×1 at 0.0835 0.2082 0.0280; neighbours 1 V at 1.70 Å, 1 Cr at 2.03 Å, 1 Mn at 2.33 Å
O ×1 at 0.5010 0.0907 0.5977; neighbours 1 V at 1.63 Å, 1 Mn at 2.09 Å
O ×1 at 0.6386 0.0395 0.1866; neighbours 1 V at 1.70 Å, 1 Cr at 2.02 Å, 1 Mn at 2.17 Å
Volume 240.2 Å³ per formula unit, formation energy -2.309 eV/atom

### Mn3Cr3V2O16
Space group P1 (No. 1), 24 atoms in the conventional cell
Cell: a = 5.710 Å, b = 5.727 Å, c = 8.723 Å, α = 89.09 °, β = 89.66 °, γ = 60.45 °
Mn ×1 at 0.1689 0.6482 0.2109; neighbours 6 O at 1.85–2.00 Å
Mn ×1 at 0.3418 0.8351 0.7161; neighbours 6 O at 1.84–2.01 Å, 1 Mn at 2.78 Å
Mn ×1 at 0.8295 0.8338 0.7155; neighbours 6 O at 1.83–2.02 Å, 1 Mn at 2.78 Å
V ×1 at 0.3332 0.3448 0.5048; neighbours 6 O at 1.75–2.09 Å
V ×1 at 0.6712 0.6562 0.0031; neighbours 6 O at 1.72–2.10 Å
Cr ×1 at 0.1880 0.1493 0.2262; neighbours 6 O at 1.76–2.13 Å
Cr ×1 at 0.6601 0.1639 0.2063; neighbours 6 O at 1.94–1.99 Å
Cr ×1 at 0.8304 0.3446 0.7115; neighbours 6 O at 1.93–2.00 Å
O ×1 at 0.1766 0.1792 0.5956; neighbours 1 V at 1.77 Å, 1 Cr at 2.00 Å, 1 Mn at 2.00 Å
O ×1 at 0.4748 0.0383 0.3439; neighbours 2 Cr at 1.76–1.95 Å, 1 V at 2.09 Å
O ×1 at 0.3167 0.3317 0.0990; neighbours 1 Mn at 1.87 Å, 2 Cr at 1.89–1.94 Å
O ×1 at 0.0074 0.9877 0.3078; neighbours 2 Cr at 1.83–1.94 Å, 1 Mn at 1.90 Å
O ×1 at 0.0038 0.9959 0.8141; neighbours 2 Mn at 1.88 Å, 1 Cr at 1.94 Å
O ×1 at 0.6504 0.1798 0.5929; neighbours 1 V at 1.75 Å, 1 Cr at 2.00 Å, 1 Mn at 2.02 Å
O ×1 at 0.0427 0.4748 0.3404; neighbours 1 Mn at 1.86 Å, 1 Cr at 1.92 Å, 1 V at 2.03 Å
O ×1 at 0.4710 0.4775 0.3350; neighbours 1 Mn at 1.85 Å, 1 Cr at 1.95 Å, 1 V at 1.98 Å
O ×1 at 0.8291 0.3449 0.0920; neighbours 1 V at 1.72 Å, 2 Cr at 1.99–2.13 Å
O ×1 at 0.1732 0.6604 0.5959; neighbours 1 V at 1.77 Å, 2 Mn at 2.00 Å
O ×1 at 0.5142 0.5333 0.8392; neighbours 1 Mn at 1.84 Å, 1 Cr at 1.94 Å, 1 V at 2.00 Å
O ×1 at 0.9551 0.5339 0.8383; neighbours 1 Mn at 1.83 Å, 1 Cr at 1.93 Å, 1 V at 2.02 Å
O ×1 at 0.6596 0.6861 0.6007; neighbours 2 Mn at 1.87 Å, 1 Cr at 1.94 Å
O ×1 at 0.3541 0.8160 0.0970; neighbours 1 V at 1.78 Å, 1 Mn at 2.00 Å, 1 Cr at 2.02 Å
O ×1 at 0.5206 0.9645 0.8358; neighbours 2 Mn at 1.86 Å, 1 V at 2.10 Å
O ×1 at 0.8274 0.8201 0.0939; neighbours 1 V at 1.78 Å, 1 Mn at 1.98 Å, 1 Cr at 1.99 Å
Volume 248.2 Å³ per formula unit, formation energy -2.022 eV/atom

### Mn3Cr3W2O16
Space group P1 (No. 1), 24 atoms in the conventional cell
Cell: a = 5.791 Å, b = 5.792 Å, c = 9.037 Å, α = 90.65 °, β = 90.18 °, γ = 119.49 °
Mn ×1 at 0.8368 0.6584 0.2164; neighbours 6 O at 1.85–2.07 Å
Mn ×1 at 0.1696 0.8277 0.7177; neighbours 6 O at 1.85–2.05 Å
Mn ×1 at 0.6670 0.8325 0.7087; neighbours 6 O at 1.88–2.15 Å
Cr ×1 at 0.3368 0.1657 0.2105; neighbours 6 O at 1.93–2.03 Å
Cr ×1 at 0.8338 0.1695 0.2139; neighbours 6 O at 1.93–2.02 Å
Cr ×1 at 0.1660 0.3372 0.7121; neighbours 6 O at 1.94–2.02 Å
W ×1 at 0.6574 0.3271 0.4923; neighbours 6 O at 1.81–2.08 Å
W ×1 at 0.3379 0.6546 0.9953; neighbours 6 O at 1.83–2.08 Å
O ×1 at 0.3459 0.1703 0.5978; neighbours 1 W at 1.85 Å, 1 Cr at 2.02 Å, 1 Mn at 2.05 Å
O ×1 at 0.5254 0.0486 0.3427; neighbours 1 W at 1.93 Å, 2 Cr at 1.95 Å
O ×1 at 0.6724 0.3428 0.1068; neighbours 1 Mn at 1.86 Å, 2 Cr at 1.94 Å
O ×1 at 0.9995 0.9917 0.3102; neighbours 1 Mn at 1.87 Å, 2 Cr at 1.93 Å
O ×1 at 0.9958 0.9952 0.8077; neighbours 2 Mn at 1.88 Å, 1 Cr at 1.94 Å
O ×1 at 0.8428 0.1942 0.5861; neighbours 1 W at 1.81 Å, 1 Cr at 1.98 Å, 1 Mn at 2.15 Å
O ×1 at 0.5331 0.4905 0.3382; neighbours 1 Mn at 1.90 Å, 1 Cr at 2.00 Å, 1 W at 2.01 Å
O ×1 at 0.9614 0.4886 0.3382; neighbours 1 Mn at 1.85 Å, 1 Cr at 1.96 Å, 1 W at 2.08 Å
O ×1 at 0.1652 0.3426 0.0964; neighbours 1 W at 1.83 Å, 2 Cr at 1.99–2.03 Å
O ×1 at 0.8320 0.6562 0.5951; neighbours 1 W at 1.89 Å, 2 Mn at 1.99–2.02 Å
O ×1 at 0.0389 0.5312 0.8358; neighbours 1 Mn at 1.85 Å, 1 Cr at 1.96 Å, 1 W at 2.08 Å
O ×1 at 0.4593 0.5029 0.8519; neighbours 1 W at 1.88 Å, 1 Cr at 1.94 Å, 1 Mn at 2.14 Å
O ×1 at 0.3362 0.6741 0.6087; neighbours 2 Mn at 1.88 Å, 1 Cr at 1.95 Å
O ×1 at 0.1656 0.8173 0.0963; neighbours 1 W at 1.90 Å, 1 Mn at 1.99 Å, 1 Cr at 2.02 Å
O ×1 at 0.4667 0.9548 0.8411; neighbours 2 Mn at 1.86–2.02 Å, 1 W at 2.08 Å
O ×1 at 0.6541 0.8264 0.0958; neighbours 1 W at 1.83 Å, 1 Cr at 2.02 Å, 1 Mn at 2.07 Å
Volume 263.8 Å³ per formula unit, formation energy -2.049 eV/atom